Relaxed crystal structures (computed, from a machine-learned potential, ±0.05 eV per atom)

### NaNd3
Space group Pm-3m (No. 221), 4 atoms in the conventional cell
Cell: a = 5.100 Å
Na ×1 at 0.5000 0.5000 0.5000; neighbours 12 Nd at 3.61 Å
Nd ×3 at 0.5000 0.0000 0.0000; neighbours 4 Na at 3.61 Å, 8 Nd at 3.61 Å
Volume 132.7 Å³ per formula unit, formation energy 1.14 eV per formula unit

---

### NaNi4NdO12
Space group P4/mmm (No. 123), 18 atoms in the conventional cell
Cell: a = 5.234 Å, c = 7.569 Å
Na ×1 at 0.0000 0.0000 0.0000; neighbours 12 O at 2.62–2.81 Å
Nd ×1 at 0.5000 0.5000 0.5000; neighbours 12 O at 2.49–2.62 Å
Ni ×4 at 0.5000 0.0000 0.7595; neighbours 6 O at 1.82–1.96 Å
O ×8 at 0.7392 0.7392 0.7308; neighbours 2 Ni at 1.86 Å, 1 Nd at 2.49 Å, 1 Na at 2.81 Å
O ×2 at 0.5000 0.0000 0.5000; neighbours 2 Ni at 1.96 Å, 2 Nd at 2.62 Å
O ×2 at 0.5000 0.0000 0.0000; neighbours 2 Ni at 1.82 Å, 2 Na at 2.62 Å
Volume 207.3 Å³ per formula unit, formation energy -13.08 eV per formula unit

---

### NaNdP4O12
Space group P2_1/c (No. 14), 72 atoms in the conventional cell
Cell: a = 7.181 Å, b = 13.032 Å, c = 12.158 Å, β = 125.72 °
Na ×4 at 0.5657 0.7804 0.0650; neighbours 7 O at 2.35–3.03 Å
Nd ×4 at 0.9621 0.7160 0.4763; neighbours 8 O at 2.38–2.50 Å
P ×4 at 0.3822 0.6142 0.2639; neighbours 4 O at 1.48–1.59 Å
P ×4 at 0.9238 0.5891 0.1954; neighbours 4 O at 1.48–1.60 Å
P ×4 at 0.4954 0.8995 0.2439; neighbours 4 O at 1.49–1.58 Å
P ×4 at 0.1616 0.8713 0.3071; neighbours 4 O at 1.48–1.59 Å
O ×4 at 0.1960 0.5790 0.2876; neighbours 2 P at 1.59 Å
O ×4 at 0.4211 0.5136 0.2076; neighbours 2 P at 1.58 Å
O ×4 at 0.5900 0.6439 0.3986; neighbours 1 P at 1.49 Å, 1 Na at 2.35 Å, 1 Nd at 2.44 Å
O ×4 at 0.2840 0.6906 0.1533; neighbours 1 P at 1.48 Å, 1 Nd at 2.38 Å, 1 Na at 3.03 Å
O ×4 at 0.8406 0.6618 0.0816; neighbours 1 P at 1.48 Å, 1 Na at 2.42 Å, 1 Nd at 2.50 Å
O ×4 at 0.4059 0.8753 0.3332; neighbours 2 P at 1.58 Å
O ×4 at 0.8540 0.6080 0.2871; neighbours 1 P at 1.49 Å, 1 Nd at 2.41 Å
O ×4 at 0.1813 0.7124 0.8964; neighbours 1 P at 1.49 Å, 1 Na at 2.45 Å, 1 Nd at 2.47 Å
O ×4 at 0.9770 0.6324 0.6597; neighbours 1 P at 1.48 Å, 1 Nd at 2.43 Å, 1 Na at 2.72 Å
O ×4 at 0.7008 0.6659 0.7935; neighbours 1 P at 1.49 Å, 1 Nd at 2.44 Å, 1 Na at 2.45 Å
O ×4 at 0.3100 0.6058 0.5960; neighbours 1 P at 1.49 Å, 1 Nd at 2.49 Å, 1 Na at 2.55 Å
O ×4 at 0.1546 0.5228 0.8699; neighbours 2 P at 1.59 Å
Volume 230.9 Å³ per formula unit, formation energy -49.83 eV per formula unit

---

### Na2Nd2PtO6
Space group C2 (No. 5), 44 atoms in the conventional cell
Cell: a = 9.290 Å, b = 9.162 Å, c = 6.567 Å, β = 91.60 °
Na ×2 at 0.5000 0.7415 0.0000; neighbours 6 O at 2.30–2.37 Å
Na ×2 at 0.5000 0.2543 0.5000; neighbours 6 O at 2.33–2.36 Å
Na ×4 at 0.8251 0.0708 0.3553; neighbours 8 O at 2.43–2.93 Å
Nd ×2 at 0.5000 0.1100 0.0000; neighbours 8 O at 2.37–2.63 Å
Nd ×4 at 0.8220 0.9350 0.8519; neighbours 8 O at 2.31–2.82 Å
Nd ×2 at 0.5000 0.8764 0.5000; neighbours 8 O at 2.43–2.57 Å
Pt ×4 at 0.2546 0.2528 0.2553; neighbours 6 O at 2.00–2.05 Å
O ×4 at 0.5729 0.6443 0.3091; neighbours 1 Pt at 2.00 Å, 3 Na at 2.30–2.47 Å, 2 Nd at 2.41–2.57 Å
O ×4 at 0.2477 0.1859 0.9645; neighbours 1 Pt at 2.00 Å, 2 Na at 2.37–2.43 Å, 3 Nd at 2.45–2.68 Å
O ×4 at 0.6292 0.9242 0.1760; neighbours 1 Pt at 2.01 Å, 2 Na at 2.35–2.53 Å, 3 Nd at 2.37–2.82 Å
O ×4 at 0.5591 0.3568 0.8164; neighbours 1 Pt at 2.04 Å, 2 Na at 2.33–2.52 Å, 3 Nd at 2.33–2.63 Å
O ×4 at 0.6214 0.0713 0.6879; neighbours 1 Pt at 2.05 Å, 2 Na at 2.35–2.93 Å, 3 Nd at 2.39–2.47 Å
O ×4 at 0.2426 0.8180 0.4478; neighbours 1 Pt at 2.04 Å, 2 Nd at 2.31–2.47 Å, 3 Na at 2.36–2.73 Å
Volume 139.7 Å³ per formula unit, formation energy -26.64 eV per formula unit

---

### Na3Nd14Ru6O36
Space group R-3c (No. 167), 354 atoms in the conventional cell
Cell: a = 9.636 Å, c = 54.949 Å
Na ×12 at 0.6667 0.3333 0.7799; neighbours 9 O at 2.42–3.01 Å
Na ×6 at 0.3333 0.6667 0.9167; neighbours 6 O at 2.36 Å
Nd ×36 at 0.3213 0.3021 0.9810; neighbours 10 O at 2.34–3.23 Å
Nd ×12 at 0.6667 0.3333 0.7252; neighbours 9 O at 2.43–2.59 Å
Nd ×36 at 0.7123 0.9963 0.7166; neighbours 8 O at 2.34–2.60 Å
Ru ×18 at 0.3333 0.3334 0.9167; neighbours 6 O at 1.94–1.98 Å
Ru ×12 at 0.6667 0.3333 0.6710; neighbours 6 O at 1.95–2.03 Å
Ru ×6 at 0.0000 0.0000 0.0000; neighbours 6 O at 1.99 Å
O ×36 at 0.8088 0.8036 0.7236; neighbours 1 Ru at 1.98 Å, 1 Na at 2.36 Å, 3 Nd at 2.44–2.62 Å
O ×36 at 0.0970 0.2320 0.9182; neighbours 1 Ru at 1.98 Å, 3 Nd at 2.43–2.60 Å, 1 Na at 2.49 Å
O ×36 at 0.8642 0.4025 0.9746; neighbours 1 Ru at 2.03 Å, 5 Nd at 2.34–3.23 Å
O ×36 at 0.8143 0.1229 0.8908; neighbours 1 Ru at 1.94 Å, 3 Nd at 2.38–2.59 Å, 1 Na at 3.01 Å
O ×36 at 0.7993 0.9321 0.6794; neighbours 1 Ru at 1.95 Å, 3 Nd at 2.37–2.41 Å
O ×36 at 0.4994 0.3368 0.8125; neighbours 1 Ru at 1.99 Å, 1 Na at 2.42 Å, 4 Nd at 2.44–2.73 Å
Volume 736.5 Å³ per formula unit, formation energy -163.94 eV per formula unit

---

### NaNd2RuO6
Space group P2_1/c (No. 14), 20 atoms in the conventional cell
Cell: a = 5.458 Å, b = 5.886 Å, c = 9.475 Å, β = 124.13 °
Na ×2 at 0.0000 0.0000 0.0000; neighbours 6 O at 2.23–2.30 Å
Nd ×4 at 0.7737 0.4271 0.7531; neighbours 8 O at 2.31–2.86 Å
Ru ×2 at 0.5000 0.5000 0.0000; neighbours 6 O at 1.95–1.96 Å
O ×4 at 0.7321 0.7180 0.5688; neighbours 1 Ru at 1.96 Å, 1 Na at 2.30 Å, 3 Nd at 2.36–2.86 Å
O ×4 at 0.6118 0.0516 0.7320; neighbours 1 Ru at 1.95 Å, 1 Na at 2.23 Å, 2 Nd at 2.31–2.35 Å
O ×4 at 0.8460 0.3280 0.0519; neighbours 1 Ru at 1.95 Å, 1 Na at 2.27 Å, 3 Nd at 2.34–2.69 Å
Volume 126.0 Å³ per formula unit, formation energy -25.90 eV per formula unit

Relaxed crystal structures (±0.7 kcal/mol per atom)

NaNd3Ti2Sb2O14
Space group C2/m (No. 12), 44 atoms in the conventional cell
Cell: a = 12.485 Å, b = 7.353 Å, c = 7.213 Å, β = 124.47 °
Na ×2 at 0.0000 0.5000 0.0000; neighbours 8 O at 2.25–2.66 Å
Nd ×2 at 0.0000 0.5000 0.5000; neighbours 8 O at 2.22–2.57 Å
Nd ×4 at 0.7500 0.2500 0.0000; neighbours 8 O at 2.23–2.61 Å
Ti ×2 at 0.0000 0.0000 0.5000; neighbours 6 O at 1.94–1.97 Å
Ti ×2 at 0.0000 0.0000 0.0000; neighbours 6 O at 1.95–1.97 Å
Sb ×4 at 0.2500 0.2500 0.5000; neighbours 6 O at 1.96–1.99 Å
O ×4 at 0.5705 0.5000 0.8178; neighbours 2 Ti at 1.94–1.95 Å, 2 Nd at 2.61 Å
O ×4 at 0.1752 0.5000 0.4283; neighbours 2 Sb at 1.99 Å, 1 Nd at 2.52 Å, 1 Na at 2.58 Å
O ×8 at 0.8764 0.8004 0.4255; neighbours 1 Sb at 1.97 Å, 1 Ti at 1.97 Å, 2 Nd at 2.56 Å
O ×8 at 0.8708 0.1908 0.8194; neighbours 1 Sb at 1.96 Å, 1 Ti at 1.97 Å, 1 Nd at 2.53 Å, 1 Na at 2.66 Å
O ×4 at 0.8717 0.5000 0.1271; neighbours 3 Nd at 2.22 Å, 1 Na at 2.25 Å
Volume 273.0 Å³ per formula unit, formation energy -1513 kcal/mol

NaNdSe2O10
Space group P-1 (No. 2), 56 atoms in the conventional cell
Cell: a = 6.763 Å, b = 10.213 Å, c = 12.096 Å, α = 107.54 °, β = 90.58 °, γ = 90.96 °
Na ×2 at 0.6568 0.2877 0.0762; neighbours 6 O at 2.29–2.77 Å
Na ×2 at 0.1639 0.7123 0.4173; neighbours 5 O at 2.31–2.53 Å
Nd ×2 at 0.3667 0.2666 0.3667; neighbours 8 O at 2.32–2.76 Å
Nd ×2 at 0.8479 0.7327 0.1276; neighbours 8 O at 2.30–2.75 Å
Se ×2 at 0.8437 0.1115 0.2913; neighbours 4 O at 1.60–1.65 Å
Se ×2 at 0.3473 0.8888 0.2026; neighbours 4 O at 1.60–1.65 Å
Se ×2 at 0.6530 0.5622 0.3558; neighbours 4 O at 1.62–1.65 Å
Se ×2 at 0.1481 0.4451 0.1469; neighbours 4 O at 1.63–1.65 Å
O ×2 at 0.8174 0.1558 0.1757; neighbours 1 Se at 1.60 Å, 1 Na at 2.33 Å
O ×2 at 0.3263 0.8518 0.3218; neighbours 1 Se at 1.60 Å, 1 Na at 2.35 Å
O ×2 at 0.5121 0.7974 0.1137; neighbours 1 Se at 1.65 Å, 1 Nd at 2.39 Å, 1 Na at 2.46 Å
O ×2 at 0.0591 0.1587 0.3553; neighbours 1 Se at 1.64 Å, 1 Nd at 2.32 Å
O ×2 at 0.8378 0.6048 0.4496; neighbours 1 Se at 1.64 Å, 1 Na at 2.53 Å, 1 Nd at 2.63 Å
O ×2 at 0.3356 0.4098 0.0583; neighbours 1 Se at 1.64 Å, 1 Na at 2.56 Å, 1 Nd at 2.57 Å
O ×2 at 0.3166 0.0461 0.0124; neighbours 1 O at 1.21 Å
O ×2 at 0.8079 0.9541 0.4836; neighbours 1 O at 1.20 Å
O ×2 at 0.6172 0.3979 0.2932; neighbours 1 Se at 1.63 Å, 1 Nd at 2.48 Å, 1 Na at 2.54 Å
O ×2 at 0.1056 0.6088 0.2035; neighbours 1 Se at 1.64 Å, 1 Nd at 2.49 Å, 1 Na at 2.51 Å
O ×2 at 0.6784 0.6351 0.2545; neighbours 1 Se at 1.62 Å, 1 Nd at 2.36 Å
O ×2 at 0.1788 0.3790 0.2525; neighbours 1 Se at 1.63 Å, 1 Nd at 2.41 Å
O ×2 at 0.9620 0.3785 0.0580; neighbours 1 Se at 1.65 Å, 1 Na at 2.29 Å, 1 Nd at 2.56 Å
O ×2 at 0.4626 0.6159 0.4400; neighbours 1 Se at 1.65 Å, 1 Na at 2.31 Å, 1 Nd at 2.54 Å
O ×2 at 0.4053 0.0524 0.2281; neighbours 1 Se at 1.64 Å, 1 Nd at 2.34 Å
O ×2 at 0.8187 0.9446 0.2640; neighbours 1 Se at 1.64 Å, 1 Nd at 2.30 Å
O ×2 at 0.3449 0.1068 0.5138; neighbours 1 O at 1.20 Å, 1 Nd at 2.76 Å
O ×2 at 0.8323 0.8883 0.9775; neighbours 1 O at 1.21 Å, 1 Nd at 2.75 Å
O ×2 at 0.6868 0.1837 0.3941; neighbours 1 Se at 1.65 Å, 1 Nd at 2.39 Å, 1 Na at 2.41 Å
O ×2 at 0.1449 0.8553 0.1219; neighbours 1 Se at 1.64 Å, 1 Nd at 2.36 Å, 1 Na at 2.77 Å
Volume 199.1 Å³ per formula unit, formation energy -474 kcal/mol